# Relaxed crystal structures (computed, ±0.04 eV per atom)

W2TeSe2S
Space group P3m1 (No. 156), 12 atoms in the conventional cell
Cell: a = 3.298 Å, c = 35.994 Å
Te ×1 at 0.6667 0.3333 0.4139; neighbours 3 W at 2.69 Å, 6 Te at 3.30 Å
Te ×1 at 0.6667 0.3333 0.5192; neighbours 3 W at 2.69 Å, 6 Te at 3.30 Å
W ×1 at 0.3333 0.6667 0.1026; neighbours 6 S at 2.44 Å
W ×1 at 0.3333 0.6667 0.4666; neighbours 6 Te at 2.69 Å, 6 W at 3.30 Å
W ×1 at 0.6667 0.3333 0.2767; neighbours 6 Se at 2.53 Å
W ×1 at 0.6667 0.3333 0.6571; neighbours 6 Se at 2.53 Å
Se ×1 at 0.3333 0.6667 0.3230; neighbours 3 W at 2.53 Å
Se ×1 at 0.3333 0.6667 0.7033; neighbours 3 W at 2.53 Å
Se ×1 at 0.3333 0.6667 0.2305; neighbours 3 W at 2.53 Å
Se ×1 at 0.3333 0.6667 0.6107; neighbours 3 W at 2.53 Å
S ×1 at 0.6667 0.3333 0.0603; neighbours 3 W at 2.44 Å
S ×1 at 0.6667 0.3333 0.1449; neighbours 3 W at 2.44 Å
Volume 169.5 Å³ per formula unit, formation energy −3.07 eV per formula unit

W3Te2Se2S2
Space group P3m1 (No. 156), 9 atoms in the conventional cell
Cell: a = 3.305 Å, c = 28.891 Å
Te ×1 at 0.3333 0.6667 0.5115; neighbours 3 W at 2.69 Å, 6 Te at 3.30 Å
Te ×1 at 0.3333 0.6667 0.6424; neighbours 3 W at 2.68 Å, 6 Te at 3.30 Å
W ×1 at 0.0000 0.0000 0.1237; neighbours 6 S at 2.44 Å
W ×1 at 0.0000 0.0000 0.5770; neighbours 6 Te at 2.68 Å, 6 W at 3.30 Å
W ×1 at 0.3333 0.6667 0.3403; neighbours 6 Se at 2.53 Å
Se ×1 at 0.0000 0.0000 0.3978; neighbours 3 W at 2.53 Å
Se ×1 at 0.0000 0.0000 0.2827; neighbours 3 W at 2.53 Å
S ×1 at 0.3333 0.6667 0.0711; neighbours 3 W at 2.44 Å
S ×1 at 0.3333 0.6667 0.1763; neighbours 3 W at 2.44 Å
Volume 273.3 Å³ per formula unit, formation energy −4.22 eV per formula unit

W2Te2SeS
Space group P3m1 (No. 156), 12 atoms in the conventional cell
Cell: a = 3.357 Å, c = 35.765 Å
Te ×1 at 0.0000 0.0000 0.3376; neighbours 3 W at 2.69 Å
Te ×1 at 0.0000 0.0000 0.7052; neighbours 3 W at 2.69 Å
Te ×1 at 0.0000 0.0000 0.2331; neighbours 3 W at 2.69 Å
Te ×1 at 0.0000 0.0000 0.6008; neighbours 3 W at 2.69 Å
W ×1 at 0.0000 0.0000 0.0956; neighbours 6 Se at 2.54 Å
W ×1 at 0.0000 0.0000 0.4689; neighbours 6 S at 2.45 Å
W ×1 at 0.3333 0.6667 0.2854; neighbours 6 Te at 2.69 Å, 6 W at 3.36 Å
W ×1 at 0.3333 0.6667 0.6530; neighbours 6 Te at 2.69 Å, 6 W at 3.36 Å
Se ×1 at 0.3333 0.6667 0.0496; neighbours 3 W at 2.54 Å
Se ×1 at 0.3333 0.6667 0.1416; neighbours 3 W at 2.54 Å
S ×1 at 0.3333 0.6667 0.4269; neighbours 3 W at 2.45 Å
S ×1 at 0.3333 0.6667 0.5110; neighbours 3 W at 2.45 Å
Volume 174.5 Å³ per formula unit, formation energy −2.20 eV per formula unit

W2TeSe2S
Space group P3m1 (No. 156), 12 atoms in the conventional cell
Cell: a = 3.298 Å, c = 35.149 Å
Te ×1 at 0.6667 0.3333 0.7122; neighbours 3 W at 2.68 Å, 6 Te at 3.30 Å
Te ×1 at 0.6667 0.3333 0.6045; neighbours 3 W at 2.69 Å, 6 Te at 3.30 Å
W ×1 at 0.6667 0.3333 0.1013; neighbours 6 S at 2.44 Å
W ×1 at 0.6667 0.3333 0.4636; neighbours 6 Se at 2.53 Å
W ×1 at 0.0000 0.0000 0.2796; neighbours 6 Se at 2.53 Å
W ×1 at 0.0000 0.0000 0.6584; neighbours 6 Te at 2.68 Å, 6 W at 3.30 Å
Se ×1 at 0.6667 0.3333 0.3269; neighbours 3 W at 2.53 Å
Se ×1 at 0.0000 0.0000 0.4162; neighbours 3 W at 2.53 Å
Se ×1 at 0.0000 0.0000 0.5110; neighbours 3 W at 2.53 Å
Se ×1 at 0.6667 0.3333 0.2322; neighbours 3 W at 2.53 Å
S ×1 at 0.0000 0.0000 0.0581; neighbours 3 W at 2.44 Å
S ×1 at 0.0000 0.0000 0.1447; neighbours 3 W at 2.44 Å
Volume 165.5 Å³ per formula unit, formation energy −3.06 eV per formula unit

Ti3Se2S4
Space group P3m1 (No. 156), 9 atoms in the conventional cell
Cell: a = 3.430 Å, c = 17.404 Å
Ti ×1 at 0.6667 0.3333 0.0087; neighbours 3 S at 2.40 Å, 3 Se at 2.55 Å
Ti ×1 at 0.6667 0.3333 0.3304; neighbours 6 S at 2.42 Å
Ti ×1 at 0.6667 0.3333 0.6706; neighbours 3 S at 2.40 Å, 3 Se at 2.55 Å
Se ×1 at 0.3333 0.6667 0.5781; neighbours 3 Ti at 2.55 Å
Se ×1 at 0.3333 0.6667 0.9161; neighbours 3 Ti at 2.55 Å
S ×1 at 0.0000 0.0000 0.0866; neighbours 3 Ti at 2.40 Å
S ×1 at 0.0000 0.0000 0.4109; neighbours 3 Ti at 2.43 Å
S ×1 at 0.0000 0.0000 0.7487; neighbours 3 Ti at 2.40 Å
S ×1 at 0.3333 0.6667 0.2500; neighbours 3 Ti at 2.42 Å
Volume 177.3 Å³ per formula unit, formation energy −12.19 eV per formula unit

USeS
Space group Pnma (No. 62), 12 atoms in the conventional cell
Cell: a = 7.140 Å, b = 3.821 Å, c = 10.089 Å
U ×4 at 0.8254 0.7500 0.3330; neighbours 4 S at 2.74–2.83 Å, 4 Se at 2.87–3.05 Å
Se ×4 at 0.1969 0.7500 0.4552; neighbours 4 U at 2.87–3.05 Å
S ×4 at 0.9614 0.7500 0.7901; neighbours 4 U at 2.74–2.83 Å
Volume 68.8 Å³ per formula unit, formation energy −4.94 eV per formula unit